Relaxed crystal structures (calculated, from a machine-learned potential, ±0.03 eV per atom)

Ca2SiS4
Space group Pnma (No. 62), 28 atoms in the conventional cell
Cell: a = 13.499 Å, b = 8.135 Å, c = 6.190 Å
Ca ×4 at 0.0000 0.0000 0.0000; neighbours 6 S at 2.76–2.86 Å
Ca ×4 at 0.2262 0.2500 0.4814; neighbours 6 S at 2.77–2.84 Å
Si ×4 at 0.4063 0.2500 0.9060; neighbours 4 S at 2.11–2.14 Å
S ×8 at 0.3325 0.0433 0.7680; neighbours 1 Si at 2.13 Å, 3 Ca at 2.83 Å
S ×4 at 0.4071 0.2500 0.2461; neighbours 1 Si at 2.11 Å, 3 Ca at 2.84–2.86 Å
S ×4 at 0.5533 0.2500 0.7779; neighbours 1 Si at 2.14 Å, 3 Ca at 2.76 Å
Volume 169.9 Å³ per formula unit, formation energy -12.50 eV per formula unit

CaSm2S3
Space group P-3m1 (No. 164), 6 atoms in the conventional cell
Cell: a = 4.057 Å, c = 9.983 Å
Ca ×1 at 0.0000 0.0000 0.0000; neighbours 6 S at 2.84 Å
Sm ×2 at 0.3333 0.6667 0.6669; neighbours 6 S at 2.87–2.90 Å
S ×2 at 0.3333 0.6667 0.1616; neighbours 3 Ca at 2.84 Å, 3 Sm at 2.90 Å
S ×1 at 0.0000 0.0000 0.5000; neighbours 6 Sm at 2.87 Å
Volume 142.3 Å³ per formula unit, formation energy -14.42 eV per formula unit
Same arrangement of atoms: K2NaCl3, Mg2ZnO3, NiMn2O3, Y2USe3


Relaxed crystal structure (±3 kJ/mol per atom)

CaSn2S5
Space group Fd-3m (No. 227), 128 atoms in the conventional cell, origin choice 2
Cell: a = 15.037 Å
Ca ×16 at 0.5000 0.7500 0.2500; neighbours 6 S at 3.18 Å
Sn ×32 at 0.2129 0.0371 0.5371; neighbours 4 S at 2.29–2.39 Å
S ×32 at 0.3009 0.9491 0.4491; neighbours 1 Sn at 2.29 Å, 3 Ca at 3.18 Å
S ×48 at 0.3121 0.1250 0.6250; neighbours 2 Sn at 2.39 Å
Volume 212.5 Å³ per formula unit, formation energy -623 kJ/mol